Relaxed crystal structures (calculated, from a machine-learned potential, ±1.2 kcal/mol per atom)

TlNS2O8
Space group P1 (No. 1), 12 atoms in the conventional cell
Cell: a = 4.993 Å, b = 5.169 Å, c = 7.531 Å, α = 81.98 °, β = 83.86 °, γ = 63.60 °
Tl ×1 at 0.9985 0.9685 0.0317; neighbours 6 O at 2.13–2.29 Å
S ×1 at 0.6378 0.5948 0.2120; neighbours 4 O at 1.42–1.50 Å
S ×1 at 0.4030 0.3764 0.7944; neighbours 4 O at 1.44–1.61 Å
N ×1 at 0.3699 0.1441 0.5341; neighbours 1 O at 1.35 Å
O ×1 at 0.2533 0.2335 0.9129; neighbours 1 S at 1.44 Å, 1 Tl at 2.29 Å
O ×1 at 0.7268 0.2121 0.7859; neighbours 1 S at 1.45 Å, 1 Tl at 2.28 Å
O ×1 at 0.6453 0.3174 0.1689; neighbours 1 S at 1.50 Å, 1 Tl at 2.18 Å
O ×1 at 0.3019 0.6787 0.8183; neighbours 1 S at 1.44 Å, 1 Tl at 2.29 Å
O ×1 at 0.3112 0.7970 0.2370; neighbours 1 S at 1.50 Å, 1 Tl at 2.13 Å
O ×1 at 0.7571 0.7099 0.0442; neighbours 1 S at 1.50 Å, 1 Tl at 2.15 Å
O ×1 at 0.7926 0.5661 0.3662; neighbours 1 S at 1.42 Å
O ×1 at 0.3024 0.4014 0.5942; neighbours 1 N at 1.35 Å, 1 S at 1.61 Å
Volume 172.2 Å³ per formula unit, formation energy -228 kcal/mol

CsGaBr4
Space group Pnma (No. 62), 24 atoms in the conventional cell
Cell: a = 12.052 Å, b = 7.386 Å, c = 9.807 Å
Cs ×4 at 0.3194 0.2500 0.6700; neighbours 12 Br at 3.63–4.54 Å
Ga ×4 at 0.4290 0.2500 0.1935; neighbours 4 Br at 2.31–2.33 Å
Br ×4 at 0.9026 0.7500 0.5803; neighbours 1 Ga at 2.31 Å, 3 Cs at 3.63–4.54 Å
Br ×8 at 0.0838 0.0025 0.8350; neighbours 1 Ga at 2.33 Å, 3 Cs at 3.67–3.95 Å
Br ×4 at 0.7766 0.2500 0.4507; neighbours 1 Ga at 2.32 Å, 3 Cs at 3.76–4.05 Å
Volume 218.2 Å³ per formula unit, formation energy -201 kcal/mol

Yb3Tb
Space group P6_3/mmc (No. 194), 8 atoms in the conventional cell
Cell: a = 7.368 Å, c = 5.979 Å
Tb ×2 at 0.6667 0.3333 0.2500; neighbours 12 Yb at 3.65–3.68 Å
Yb ×6 at 0.3386 0.1693 0.7500; neighbours 8 Yb at 3.63–3.74 Å, 4 Tb at 3.65–3.68 Å
Volume 140.6 Å³ per formula unit, formation energy 7 kcal/mol
Same arrangement of atoms: In3Pb, Pb3Sb, RhCu3, Er3Pb

Rb3H12B12Br
Space group R-3m (No. 166), 84 atoms in the conventional cell
Cell: a = 10.019 Å, c = 11.267 Å
Rb ×9 at 0.8333 0.6667 0.6667; neighbours 8 H at 2.92–2.98 Å, 2 Br at 3.45 Å, 10 B at 3.51–3.68 Å
B ×18 at 0.4757 0.2378 0.3617; neighbours 1 H at 1.20 Å, 5 B at 1.77 Å, 3 Rb at 3.65–3.68 Å
B ×18 at 0.9411 0.0589 0.1190; neighbours 1 H at 1.19 Å, 5 B at 1.77 Å, 2 Rb at 3.51 Å
H ×18 at 0.1703 0.8297 0.6167; neighbours 1 B at 1.20 Å, 2 Rb at 2.98 Å
H ×18 at 0.1004 0.8996 0.7969; neighbours 1 B at 1.19 Å, 2 Rb at 2.92 Å
Br ×3 at 0.0000 0.0000 0.5000; neighbours 6 Rb at 3.45 Å
Volume 326.5 Å³ per formula unit, formation energy -330 kcal/mol
Same arrangement of atoms: Rb3H12B12I, Rb3H12B12Cl

* * *

Relaxed crystal structure (±0.04 eV per atom)

### CsUTe6
Space group Pnma (No. 62), 64 atoms in the conventional cell
Cell: a = 30.737 Å, b = 8.129 Å, c = 9.129 Å
Cs ×4 at 0.0378 0.7500 0.0840; neighbours 14 Te at 3.75–4.75 Å, 2 Cs at 4.92 Å, 1 U at 5.00 Å
Cs ×4 at 0.2939 0.7500 0.6057; neighbours 15 Te at 3.79–4.71 Å, 3 U at 5.14–5.27 Å
U ×4 at 0.3755 0.7500 0.0976; neighbours 9 Te at 3.05–3.25 Å, 2 U at 4.07 Å, 2 Cs at 5.14–5.27 Å
U ×4 at 0.6252 0.7500 0.8777; neighbours 9 Te at 3.02–3.22 Å, 2 U at 4.07 Å, 2 Cs at 5.00–5.19 Å
Te ×8 at 0.1227 0.5161 0.3436; neighbours 2 Te at 2.86–3.12 Å, 2 U at 3.17 Å, 2 Cs at 4.00 Å
Te ×8 at 0.3072 0.5042 0.2397; neighbours 2 Te at 2.97–3.03 Å, 2 U at 3.12–3.18 Å, 2 Cs at 3.91 Å
Te ×8 at 0.4433 0.5072 0.2324; neighbours 2 Te at 2.89–3.15 Å, 2 U at 3.12 Å, 2 Cs at 3.87–3.89 Å
Te ×4 at 0.0278 0.7500 0.4937; neighbours 3 Te at 2.80–3.15 Å, 1 U at 3.22 Å, 1 Cs at 3.75 Å
Te ×4 at 0.1521 0.7500 0.9401; neighbours 1 U at 3.02 Å, 2 Te at 3.03 Å, 3 Cs at 3.75–4.64 Å
Te ×4 at 0.1920 0.7500 0.3620; neighbours 2 Te at 2.86 Å, 1 U at 3.14 Å, 3 Cs at 3.84–4.71 Å
Te ×4 at 0.2790 0.7500 0.0180; neighbours 2 Te at 2.97 Å, 1 U at 3.05 Å, 3 Cs at 3.79–4.71 Å
Te ×4 at 0.4067 0.7500 0.4285; neighbours 2 Te at 2.89 Å, 1 U at 3.17 Å, 4 Cs at 3.83–4.63 Å
Te ×4 at 0.4503 0.7500 0.8458; neighbours 3 Te at 2.80–3.12 Å, 1 U at 3.25 Å, 3 Cs at 4.73–4.75 Å
Volume 285.1 Å³ per formula unit, formation energy -5.86 eV per formula unit